Relaxed crystal structure (calculated, ±0.7 kcal/mol per atom)

AgCa2AlO5
Space group Cc (No. 9), 36 atoms in the conventional cell
Cell: a = 20.327 Å, b = 4.585 Å, c = 5.086 Å, β = 102.98 °
Ca ×4; neighbours 7 O at 2.29–2.71 Å
Ca ×4; neighbours 7 O at 2.28–2.82 Å
Al ×4; neighbours 4 O at 1.77–1.80 Å
Ag ×4; neighbours 4 O at 1.97 Å
O ×4; neighbours 2 Al at 1.80 Å, 2 Ca at 2.32 Å
O ×4; neighbours 1 Al at 1.77 Å, 4 Ca at 2.29–2.71 Å
O ×4; neighbours 1 Al at 1.77 Å, 4 Ca at 2.28–2.82 Å
O ×4; neighbours 2 Ag at 1.97 Å, 2 Ca at 2.35–2.50 Å
O ×4; neighbours 2 Ag at 1.97 Å, 2 Ca at 2.35–2.51 Å
Volume 115.5 Å³ per formula unit, formation energy -494 kcal/mol